# Relaxed crystal structure (calculated, ±5 kJ/mol per atom)

Sr2GeN2
Space group P4_2/mbc (No. 135), 40 atoms in the conventional cell
Cell: a = 11.726 Å, c = 5.363 Å
Sr ×8 at 0.4780 0.1517 0.5000; neighbours 5 N at 2.55–2.75 Å
Sr ×8 at 0.1331 0.0809 0.5000; neighbours 5 N at 2.56–2.79 Å
Ge ×8 at 0.1514 0.2562 0.0000; neighbours 2 N at 1.86–1.88 Å
N ×8 at 0.1656 0.4883 0.5000; neighbours 1 Ge at 1.88 Å, 5 Sr at 2.55–2.75 Å
N ×8 at 0.4012 0.3658 0.5000; neighbours 1 Ge at 1.86 Å, 5 Sr at 2.56–2.79 Å
Volume 92.2 Å³ per formula unit, formation energy -367 kJ/mol